## Relaxed crystal structure (calculated, ±3 kJ/mol per atom)

Ti2N2O
Space group P1 (No. 1), 40 atoms in the conventional cell
Cell: a = 7.667 Å, b = 7.749 Å, c = 8.600 Å, α = 67.42 °, β = 69.81 °, γ = 81.32 °
Ti ×1 at 0.2209 0.2411 0.4880
Ti ×1 at 0.0248 0.4945 0.1399
Ti ×1 at 0.7828 0.2381 0.1044
Ti ×1 at 0.2730 0.7050 0.4785
Ti ×1 at 0.4833 0.5232 0.1714
Ti ×1 at 0.0974 0.0266 0.2619
Ti ×1 at 0.9873 0.4946 0.5189
Ti ×1 at 0.4771 0.9986 0.4729
Ti ×1 at 0.4834 0.0330 0.1103
Ti ×1 at 0.7462 0.7591 0.1625
Ti ×1 at 0.2276 0.2796 0.8342
Ti ×1 at 0.5381 0.4814 0.8083
Ti ×1 at 0.9402 0.0095 0.8076
Ti ×1 at 0.7089 0.3073 0.5092
Ti ×1 at 0.2614 0.7560 0.8403
Ti ×1 at 0.7644 0.7570 0.4986
N ×1 at 0.2218 0.4432 0.5815
N ×1 at 0.4685 0.7178 0.2532
N ×1 at 0.2711 0.0587 0.0431
N ×1 at 0.2908 0.0209 0.3653
N ×1 at 0.9446 0.2198 0.5776
N ×1 at 0.0405 0.8088 0.6842
N ×1 at 0.6961 0.9670 0.2770
N ×1 at 0.2039 0.4811 0.9169
N ×1 at 0.0521 0.7668 0.3919
N ×1 at 0.8899 0.8659 0.6676
N ×1 at 0.6976 0.9586 0.9591
N ×1 at 0.5141 0.3024 0.7147
N ×1 at 0.7823 0.5406 0.7071
N ×1 at 0.9656 0.1965 0.9274
N ×1 at 0.8080 0.5588 0.3734
N ×1 at 0.4659 0.7316 0.6180
O ×1 at 0.5237 0.2737 0.3895
O ×1 at 0.2043 0.4460 0.2674
O ×1 at 0.0180 0.7740 0.0186
O ×1 at 0.2609 0.0390 0.6992
O ×1 at 0.7549 0.5220 0.0913
O ×1 at 0.4419 0.6684 0.9540
O ×1 at 0.9205 0.2361 0.2639
O ×1 at 0.5461 0.2977 0.0514
Volume 55.3 Å³ per formula unit, formation energy -810 kJ/mol

---

## Relaxed crystal structure (±0.05 eV per atom)

CH6BrN3S
Space group Pbca (No. 61), 96 atoms in the conventional cell
Cell: a = 7.642 Å, b = 11.778 Å, c = 11.943 Å
H ×8 at 0.8065 0.7991 0.3768
H ×8 at 0.9974 0.8571 0.5358
H ×8 at 0.8974 0.7280 0.5337
H ×8 at 0.8125 0.8300 0.6121
H ×8 at 0.6121 0.0594 0.3204
H ×8 at 0.6346 0.9177 0.2784
C ×8 at 0.7288 0.9561 0.4326
S ×8 at 0.7602 0.0510 0.5371
Br ×8 at 0.5602 0.7230 0.2178
N ×8 at 0.7693 0.8432 0.4468
N ×8 at 0.8784 0.8147 0.5380
N ×8 at 0.6615 0.9806 0.3343
Volume 134.4 Å³ per formula unit, formation energy -2.20 eV per formula unit